Relaxed crystal structures (calculated, from a machine-learned potential, ±0.05 eV/atom)

HoNi2Si2
Space group I4/mmm (No. 139), 10 atoms in the conventional cell
Cell: a = 3.926 Å, c = 9.526 Å
Ho ×2 at 0.0000 0.0000 0.0000; neighbours 10 Si at 3.02–3.57 Å, 8 Ni at 3.09 Å, 4 Ho at 3.93 Å
Si ×4 at 0.0000 0.0000 0.6255; neighbours 4 Ni at 2.29 Å, 1 Si at 2.39 Å, 5 Ho at 3.02–3.57 Å
Ni ×4 at 0.0000 0.5000 0.7500; neighbours 4 Si at 2.29 Å, 4 Ni at 2.78 Å, 4 Ho at 3.09 Å
Volume 73.4 Å³ per formula unit, formation energy -0.856 eV/atom

---

MgH14SO11
Space group P2_12_12_1 (No. 19), 108 atoms in the conventional cell
Cell: a = 6.747 Å, b = 11.844 Å, c = 11.860 Å
Mg ×4 at 0.7102 0.6453 0.3319; neighbours 6 O at 2.03–2.11 Å
H ×4 at 0.2588 0.8848 0.2310; neighbours 1 O at 0.97 Å
H ×4 at 0.2043 0.7671 0.1836; neighbours 1 O at 0.97 Å
H ×4 at 0.6486 0.2504 0.1517; neighbours 1 O at 0.98 Å
H ×4 at 0.5792 0.2200 0.0283; neighbours 1 O at 0.97 Å
H ×4 at 0.0256 0.3113 0.1677; neighbours 1 O at 0.98 Å
H ×4 at 0.2226 0.3605 0.1131; neighbours 1 O at 0.98 Å
H ×4 at 0.2689 0.2771 0.3543; neighbours 1 O at 0.97 Å
H ×4 at 0.3520 0.0274 0.9822; neighbours 1 O at 0.98 Å
H ×4 at 0.4481 0.1965 0.3704; neighbours 1 O at 0.98 Å
H ×4 at 0.9927 0.0673 0.2936; neighbours 1 O at 0.98 Å
H ×4 at 0.9403 0.0258 0.1710; neighbours 1 O at 0.97 Å
H ×4 at 0.5064 0.9983 0.2951; neighbours 1 O at 0.98 Å
H ×4 at 0.5538 0.9772 0.1691; neighbours 1 O at 0.98 Å
H ×4 at 0.1216 0.0517 0.9839; neighbours 1 O at 0.97 Å
S ×4 at 0.2546 0.5709 0.0287; neighbours 4 O at 1.46–1.49 Å
O ×4 at 0.1886 0.8156 0.2494; neighbours 2 H at 0.97 Å
O ×4 at 0.5460 0.2127 0.1075; neighbours 2 H at 0.97 Å, 1 Mg at 2.04 Å
O ×4 at 0.1423 0.2927 0.1221; neighbours 2 H at 0.98 Å, 1 Mg at 2.08 Å
O ×4 at 0.3265 0.2073 0.3268; neighbours 2 H at 0.97 Å, 1 Mg at 2.03 Å
O ×4 at 0.0227 0.0778 0.2136; neighbours 2 H at 0.97 Å, 1 Mg at 2.04 Å
O ×4 at 0.4467 0.0005 0.2198; neighbours 2 H at 0.98 Å, 1 Mg at 2.11 Å
O ×4 at 0.2497 0.0777 0.0117; neighbours 2 H at 0.97 Å, 1 Mg at 2.04 Å
O ×4 at 0.6147 0.9793 0.4272; neighbours 1 S at 1.49 Å
O ×4 at 0.9494 0.0476 0.4348; neighbours 1 S at 1.47 Å
O ×4 at 0.7343 0.0711 0.5959; neighbours 1 S at 1.48 Å
O ×4 at 0.6799 0.1799 0.4267; neighbours 1 S at 1.46 Å
Volume 236.9 Å³ per formula unit, formation energy -1.388 eV/atom

---

YbCl2
Space group P4_2/mnm (No. 136), 6 atoms in the conventional cell
Cell: a = 6.406 Å, c = 4.208 Å
Yb ×2 at 0.0000 0.0000 0.0000; neighbours 6 Cl at 2.75 Å
Cl ×4 at 0.3032 0.3032 0.0000; neighbours 3 Yb at 2.75 Å
Volume 86.3 Å³ per formula unit, formation energy -2.656 eV/atom

---

MgP4Br12O4
Space group P1 (No. 1), 21 atoms in the conventional cell
Cell: a = 6.289 Å, b = 9.449 Å, c = 9.828 Å, α = 85.35 °, β = 85.96 °, γ = 82.99 °
Mg ×1 at 0.6283 0.2076 0.7187; neighbours 1 O at 1.98 Å, 4 Br at 2.44–3.08 Å
P ×1 at 0.3780 0.7023 0.7538; neighbours 1 O at 1.46 Å, 3 Br at 2.15–2.17 Å
P ×1 at 0.6532 0.3166 0.2779; neighbours 1 O at 1.46 Å, 3 Br at 2.15–2.22 Å
P ×1 at 0.8595 0.8153 0.2397; neighbours 1 O at 1.46 Å, 3 Br at 2.15 Å
P ×1 at 0.0825 0.1235 0.7756; neighbours 1 O at 1.51 Å, 2 Br at 2.41–2.44 Å
Br ×1 at 0.8004 0.3751 0.4610; neighbours 1 P at 2.22 Å, 1 Mg at 3.08 Å
Br ×1 at 0.8665 0.9701 0.6707; neighbours 1 P at 2.44 Å, 1 Mg at 2.60 Å
Br ×1 at 0.3100 0.1715 0.5732; neighbours 1 P at 2.41 Å, 1 Mg at 2.61 Å
Br ×1 at 0.6854 0.9216 0.0706; neighbours 1 P at 2.16 Å
Br ×1 at 0.2390 0.5797 0.6122; neighbours 1 P at 2.17 Å
Br ×1 at 0.8975 0.3432 0.1170; neighbours 1 P at 2.15 Å
Br ×1 at 0.3971 0.4868 0.2464; neighbours 1 P at 2.15 Å
Br ×1 at 0.6273 0.8189 0.4114; neighbours 1 P at 2.15 Å
Br ×1 at 0.0867 0.9589 0.2805; neighbours 1 P at 2.16 Å
Br ×1 at 0.1867 0.6798 0.9426; neighbours 1 P at 2.15 Å
Br ×1 at 0.3964 0.2625 0.9222; neighbours 1 Mg at 2.44 Å
Br ×1 at 0.6865 0.5823 0.7919; neighbours 1 P at 2.16 Å
O ×1 at 0.5856 0.1740 0.2977; neighbours 1 P at 1.46 Å
O ×1 at 0.9634 0.6718 0.2141; neighbours 1 P at 1.46 Å
O ×1 at 0.3939 0.8501 0.7020; neighbours 1 P at 1.46 Å
O ×1 at 0.9114 0.2509 0.7708; neighbours 1 P at 1.51 Å, 1 Mg at 1.98 Å
Volume 576.7 Å³ per formula unit, formation energy -0.976 eV/atom

---

LiTa3O8
Space group P1 (No. 1), 96 atoms in the conventional cell
Cell: a = 7.712 Å, b = 8.908 Å, c = 16.723 Å, α = 90.37 °, β = 90.00 °, γ = 90.16 °
Li: neighbours 3 to 5 O at 1.86–2.42 Å
Ta: neighbours 6 to 7 O at 1.81–2.16 Å
O: neighbours 2 to 3 Ta at 1.81–2.16 Å, 0 to 2 Li at 1.86–2.42 Å
Volume 143.6 Å³ per formula unit, formation energy -3.002 eV/atom

---

Li9Co5Mn2O16
Space group P-1 (No. 2), 32 atoms in the conventional cell
Cell: a = 5.602 Å, b = 5.679 Å, c = 9.721 Å, α = 106.42 °, β = 90.20 °, γ = 119.33 °
Li ×2 at 0.2458 0.9820 0.7386; neighbours 6 O at 1.99–2.20 Å
Li ×1 at 0.5000 0.0000 0.5000; neighbours 6 O at 2.07–2.11 Å
Li ×2 at 0.7423 0.9920 0.7456; neighbours 6 O at 1.96–2.15 Å
Li ×1 at 0.0000 0.0000 0.5000; neighbours 6 O at 2.08–2.12 Å
Li ×1 at 0.5000 0.0000 0.0000; neighbours 6 O at 2.08–2.09 Å
Li ×1 at 0.0000 0.0000 0.0000; neighbours 6 O at 2.07 Å
Li ×1 at 0.0000 0.5000 0.5000; neighbours 6 O at 1.99–2.03 Å
Mn ×2 at 0.7528 0.4985 0.7454; neighbours 6 O at 1.84–1.96 Å
Co ×1 at 0.5000 0.5000 0.0000; neighbours 6 O at 1.90 Å
Co ×2 at 0.2484 0.4989 0.7488; neighbours 6 O at 1.89–1.94 Å
Co ×1 at 0.5000 0.5000 0.5000; neighbours 6 O at 1.91–1.93 Å
Co ×1 at 0.0000 0.5000 0.0000; neighbours 6 O at 1.91 Å
O ×2 at 0.6390 0.2802 0.8811; neighbours 2 Co at 1.91 Å, 1 Mn at 1.96 Å, 3 Li at 2.08–2.15 Å
O ×2 at 0.8811 0.2705 0.6388; neighbours 1 Mn at 1.85 Å, 1 Co at 1.91 Å, 4 Li at 1.98–2.11 Å
O ×2 at 0.1472 0.2731 0.3709; neighbours 1 Mn at 1.84 Å, 1 Co at 1.93 Å, 4 Li at 1.97–2.12 Å
O ×2 at 0.1413 0.2817 0.8824; neighbours 3 Co at 1.90–1.94 Å, 3 Li at 2.07–2.20 Å
O ×2 at 0.3900 0.2779 0.6300; neighbours 1 Mn at 1.91 Å, 2 Co at 1.92 Å, 3 Li at 2.07–2.08 Å
O ×2 at 0.6273 0.2750 0.3740; neighbours 2 Co at 1.89–1.91 Å, 4 Li at 1.96–2.11 Å
O ×2 at 0.8921 0.2814 0.1306; neighbours 1 Mn at 1.92 Å, 2 Co at 1.92 Å, 3 Li at 2.08–2.10 Å
O ×2 at 0.3897 0.2815 0.1291; neighbours 2 Co at 1.91–1.93 Å, 1 Mn at 1.95 Å, 3 Li at 2.08–2.10 Å
Volume 254.9 Å³ per formula unit, formation energy -1.906 eV/atom

---

Co3VAsO8
Space group C2/m (No. 12), 52 atoms in the conventional cell
Cell: a = 11.421 Å, b = 5.995 Å, c = 8.219 Å, β = 90.12 °
V ×4 at 0.3787 0.0000 0.1173; neighbours 4 O at 1.70–1.79 Å
Co ×2 at 0.0000 0.5000 0.5000; neighbours 6 O at 2.04–2.11 Å
Co ×2 at 0.0000 0.0000 0.0000; neighbours 6 O at 2.08–2.09 Å
Co ×8 at 0.3646 0.7494 0.7462; neighbours 6 O at 2.01–2.18 Å
As ×4 at 0.1231 0.0000 0.6176; neighbours 4 O at 1.68–1.73 Å
O ×4 at 0.2449 0.0000 0.7328; neighbours 1 As at 1.68 Å, 2 Co at 2.03 Å
O ×4 at 0.2515 0.0000 0.2279; neighbours 1 V at 1.72 Å, 2 Co at 2.01 Å
O ×4 at 0.4976 0.0000 0.7479; neighbours 1 V at 1.79 Å, 3 Co at 2.04–2.14 Å
O ×4 at 0.4959 0.5000 0.2526; neighbours 1 As at 1.73 Å, 3 Co at 2.08–2.18 Å
O ×8 at 0.3799 0.7326 0.4973; neighbours 1 As at 1.68 Å, 2 Co at 2.06–2.11 Å
O ×8 at 0.1176 0.7321 0.0024; neighbours 1 V at 1.70 Å, 2 Co at 2.08 Å
Volume 140.7 Å³ per formula unit, formation energy -1.694 eV/atom

---

Na2CaZrSi2O7F2
Space group P2_1/c (No. 14), 60 atoms in the conventional cell
Cell: a = 7.247 Å, b = 10.468 Å, c = 9.984 Å, β = 90.07 °
Na ×4 at 0.6136 0.4262 0.8823; neighbours 3 F at 2.19–2.35 Å, 3 O at 2.45–2.62 Å
Na ×4 at 0.1280 0.4359 0.8785; neighbours 3 F at 2.26–2.37 Å, 3 O at 2.35–2.64 Å
Ca ×4 at 0.3719 0.2980 0.6085; neighbours 1 F at 2.16 Å, 7 O at 2.25–2.76 Å
Zr ×4 at 0.1267 0.8027 0.8892; neighbours 5 O at 2.06–2.07 Å, 1 F at 2.09 Å
Si ×4 at 0.5969 0.1196 0.8306; neighbours 4 O at 1.58–1.65 Å
Si ×4 at 0.1538 0.1200 0.8348; neighbours 4 O at 1.61–1.63 Å
O ×4 at 0.6620 0.1434 0.9849; neighbours 1 Si at 1.63 Å, 1 Zr at 2.06 Å, 1 Ca at 2.52 Å
O ×4 at 0.6661 0.2367 0.7353; neighbours 1 Si at 1.63 Å, 1 Zr at 2.07 Å, 1 Na at 2.50 Å, 1 Ca at 2.56 Å
O ×4 at 0.3743 0.1510 0.8380; neighbours 2 Si at 1.63–1.65 Å, 2 Ca at 2.75 Å
O ×4 at 0.0872 0.1463 0.9863; neighbours 1 Si at 1.61 Å, 1 Zr at 2.06 Å, 1 Ca at 2.47 Å
O ×4 at 0.3652 0.4811 0.7259; neighbours 1 Si at 1.58 Å, 1 Ca at 2.25 Å, 2 Na at 2.35–2.45 Å
O ×4 at 0.1189 0.9750 0.7867; neighbours 1 Si at 1.61 Å, 1 Zr at 2.07 Å, 2 Na at 2.47–2.62 Å
O ×4 at 0.0771 0.2279 0.7332; neighbours 1 Si at 1.62 Å, 1 Zr at 2.07 Å, 1 Ca at 2.58 Å, 1 Na at 2.64 Å
F ×4 at 0.3668 0.3892 0.0163; neighbours 1 Ca at 2.16 Å, 3 Na at 2.19–2.27 Å
F ×4 at 0.1260 0.6270 0.9880; neighbours 1 Zr at 2.09 Å, 3 Na at 2.28–2.37 Å
Volume 189.4 Å³ per formula unit, formation energy -3.346 eV/atom